Relaxed crystal structures (calculated, ±1.2 kcal/mol per atom)

Dy2Fe6Co8B
Space group P4_2/mnm (No. 136), 68 atoms in the conventional cell
Cell: a = 8.632 Å, c = 11.688 Å
Dy ×4 at 0.7315 0.2685 0.5000; neighbours 8 Co at 2.94–3.12 Å, 8 Fe at 3.01–3.15 Å, 2 B at 3.21 Å, 2 Dy at 3.72 Å
Dy ×4 at 0.1442 0.1442 0.5000; neighbours 1 B at 2.81 Å, 10 Co at 3.00–3.17 Å, 6 Fe at 3.01–3.31 Å, 3 Dy at 3.52–3.72 Å
Fe ×4 at 0.5000 0.0000 0.5000; neighbours 4 Co at 2.41 Å, 4 Fe at 2.53 Å, 4 Dy at 3.06–3.31 Å
Fe ×4 at 0.0000 0.0000 0.1185; neighbours 2 B at 2.07 Å, 5 Fe at 2.45–2.77 Å, 4 Co at 2.46–2.70 Å, 2 Dy at 3.15 Å
Fe ×16 at 0.4342 0.2244 0.3697; neighbours 1 B at 2.06 Å, 6 Co at 2.39–2.67 Å, 4 Fe at 2.45–3.05 Å, 2 Dy at 3.01 Å
Co ×8 at 0.6838 0.3162 0.2536; neighbours 7 Co at 2.58–2.74 Å, 5 Fe at 2.62–2.70 Å, 2 Dy at 2.94–3.00 Å
Co ×8 at 0.9034 0.0966 0.3030; neighbours 6 Co at 2.33–2.74 Å, 3 Fe at 2.46–2.56 Å, 3 Dy at 3.12 Å
Co ×16 at 0.6423 0.0361 0.3244; neighbours 6 Co at 2.33–2.59 Å, 4 Fe at 2.39–2.48 Å, 2 Dy at 2.97–3.17 Å
B ×4 at 0.3744 0.3744 0.5000; neighbours 6 Fe at 2.06 Å, 3 Dy at 2.81–3.21 Å
Volume 217.7 Å³ per formula unit, formation energy -53 kcal/mol

---

DyFe2Co2B
Space group Cmm2 (No. 35), 24 atoms in the conventional cell
Cell: a = 5.044 Å, b = 8.803 Å, c = 6.861 Å
Dy ×2 at 0.5000 0.0000 0.9990; neighbours 10 Fe at 2.92–3.22 Å, 8 Co at 3.19–3.22 Å, 2 Dy at 3.37–3.49 Å
Dy ×2 at 0.5000 0.0000 0.5083; neighbours 8 Co at 2.89–2.94 Å, 6 B at 2.91–2.96 Å, 4 Fe at 2.96 Å, 2 Dy at 3.37–3.49 Å
Fe ×4 at 0.2500 0.2500 0.2873; neighbours 2 B at 2.09 Å, 4 Fe at 2.47–2.52 Å, 3 Co at 2.54–2.90 Å, 4 Dy at 2.96–3.22 Å
Fe ×4 at 0.5000 0.3324 0.9958; neighbours 4 Co at 2.44–2.48 Å, 5 Fe at 2.47–2.95 Å, 3 Dy at 2.92 Å
Co ×2 at 0.0000 0.0000 0.7131; neighbours 2 B at 2.04 Å, 2 Fe at 2.44 Å, 5 Co at 2.54–2.92 Å, 4 Dy at 2.89–3.19 Å
Co ×4 at 0.2500 0.2500 0.7097; neighbours 2 B at 2.04 Å, 3 Fe at 2.44–2.90 Å, 4 Co at 2.52 Å, 4 Dy at 2.89–3.22 Å
Co ×2 at 0.5000 0.5000 0.2868; neighbours 2 B at 2.07 Å, 6 Fe at 2.48–2.54 Å, 1 Co at 2.92 Å, 4 Dy at 2.94–3.20 Å
B ×4 at 0.5000 0.3360 0.5036; neighbours 4 Co at 2.04–2.07 Å, 2 Fe at 2.09 Å, 3 Dy at 2.91–2.96 Å
Volume 76.2 Å³ per formula unit, formation energy -35 kcal/mol